## Polymorphs of Li2AgTl (computed, machine-learned potential, ±7 meV/atom)

A) Fm-3m, 66.5 Å³ per formula unit, relative energy 1 meV/atom
   Li: 4 Tl at 2.78 Å, 4 Ag at 2.78 Å
   Tl: 8 Li at 2.78 Å, 6 Ag at 3.22 Å
   Ag: 8 Li at 2.78 Å, 6 Tl at 3.22 Å
B) F-43m, 70.8 Å³ per formula unit, relative energy 0 meV/atom
   Li: 4 Li at 2.84 Å, 4 Tl at 2.84 Å, 6 Ag at 3.28 Å
   Li: 4 Li at 2.84 Å, 4 Ag at 2.84 Å, 6 Tl at 3.28 Å
   Tl: 4 Ag at 2.84 Å, 10 Li at 2.84–3.28 Å
   Ag: 10 Li at 2.84–3.28 Å, 4 Tl at 2.84 Å

* * *

## Polymorphs of Li2Al (±0.5 kcal/mol)

a) Cmcm, 49.4 Å³ per formula unit, energy above the lowest 0.0 kcal/mol
   Li: 4 to 6 Li at 2.72–2.83 Å, 2 to 5 Al at 2.74–3.06 Å
   Al: 2 Al at 2.66 Å, 7 Li at 2.74–3.06 Å
b) P1, 50.1 Å³ per formula unit, energy above the lowest 4.3 kcal/mol
   Li: 5 to 9 Li at 2.34–3.08 Å, 3 to 7 Al at 2.56–3.08 Å
   Al: 8 to 10 Li at 2.56–3.08 Å, 2 to 3 Al at 2.63–2.98 Å